Relaxed crystal structures (calculated, machine-learned potential, ±0.03 eV per atom)

Al2O3
Space group P1 (No. 1), 100 atoms in the conventional cell
Cell: a = 9.853 Å, b = 9.958 Å, c = 10.747 Å, α = 84.96 °, β = 88.19 °, γ = 83.66 °
Al: neighbours 4 to 6 O at 1.70–2.19 Å
O: neighbours 3 to 4 Al at 1.70–2.19 Å
Volume 52.2 Å³ per formula unit, formation energy -16.41 eV per formula unit

Al2O3
Space group P1 (No. 1), 40 atoms in the conventional cell
Cell: a = 5.279 Å, b = 5.335 Å, c = 15.813 Å, α = 90.15 °, β = 90.49 °, γ = 119.42 °
Al ×1 at 0.2051 0.2093 0.9637; neighbours 5 O at 1.80–1.91 Å
Al ×1 at 0.4327 0.4432 0.7693; neighbours 5 O at 1.79–1.93 Å
Al ×1 at 0.4229 0.9606 0.5420; neighbours 5 O at 1.76–2.06 Å
Al ×1 at 0.2148 0.6904 0.8944; neighbours 5 O at 1.76–2.16 Å
Al ×1 at 0.1359 0.8488 0.7192; neighbours 5 O at 1.77–1.99 Å
Al ×1 at 0.7701 0.0917 0.7048; neighbours 4 O at 1.75–1.83 Å
Al ×1 at 0.1429 0.3716 0.5745; neighbours 6 O at 1.84–2.13 Å
Al ×1 at 0.8538 0.0891 0.1988; neighbours 5 O at 1.77–1.93 Å
Al ×1 at 0.3851 0.6757 0.3882; neighbours 5 O at 1.73–2.03 Å
Al ×1 at 0.8444 0.7093 0.4863; neighbours 4 O at 1.75–1.80 Å
Al ×1 at 0.8906 0.1776 0.3915; neighbours 5 O at 1.77–1.89 Å
Al ×1 at 0.4114 0.1451 0.3118; neighbours 5 O at 1.71–2.09 Å
Al ×1 at 0.4343 0.5133 0.1418; neighbours 5 O at 1.79–2.03 Å
Al ×1 at 0.1319 0.7794 0.1850; neighbours 5 O at 1.78–1.93 Å
Al ×1 at 0.7196 0.7198 0.9624; neighbours 5 O at 1.80–1.94 Å
Al ×1 at 0.7326 0.1794 0.0404; neighbours 6 O at 1.82–2.09 Å
O ×1 at 0.1678 0.5894 0.7868; neighbours 3 Al at 1.76–1.93 Å
O ×1 at 0.1561 0.2192 0.6873; neighbours 4 Al at 1.83–1.99 Å
O ×1 at 0.5162 0.9156 0.9593; neighbours 3 Al at 1.77–1.83 Å
O ×1 at 0.7464 0.7519 0.7297; neighbours 3 Al at 1.79–1.87 Å
O ×1 at 0.7759 0.7989 0.3847; neighbours 3 Al at 1.76–1.83 Å
O ×1 at 0.4574 0.4626 0.8862; neighbours 4 Al at 1.83–2.16 Å
O ×1 at 0.5139 0.0421 0.4303; neighbours 4 Al at 1.83–2.09 Å
O ×1 at 0.1991 0.7168 0.6235; neighbours 3 Al at 1.77–1.88 Å
O ×1 at 0.5089 0.1368 0.7598; neighbours 3 Al at 1.75–1.91 Å
O ×1 at 0.0331 0.8983 0.8957; neighbours 3 Al at 1.79 Å
O ×1 at 0.0247 0.5068 0.4616; neighbours 4 Al at 1.80–2.13 Å
O ×1 at 0.9517 0.9790 0.0445; neighbours 3 Al at 1.83–1.92 Å
O ×1 at 0.0022 0.4079 0.9636; neighbours 3 Al at 1.76–1.84 Å
O ×1 at 0.7414 0.1918 0.5991; neighbours 3 Al at 1.76–1.89 Å
O ×1 at 0.0327 0.4288 0.1346; neighbours 4 Al at 1.85–2.09 Å
O ×1 at 0.2611 0.7707 0.2911; neighbours 3 Al at 1.78–1.83 Å
O ×1 at 0.2602 0.3155 0.3659; neighbours 3 Al at 1.71–1.77 Å
O ×1 at 0.5054 0.6243 0.5278; neighbours 3 Al at 1.75–2.06 Å
O ×1 at 0.5019 0.9217 0.1313; neighbours 4 Al at 1.92–2.03 Å
O ×1 at 0.1204 0.0473 0.5255; neighbours 3 Al at 1.78–1.88 Å
O ×1 at 0.2540 0.1783 0.2071; neighbours 4 Al at 1.88–1.93 Å
O ×1 at 0.5263 0.4041 0.0405; neighbours 4 Al at 1.85–1.98 Å
O ×1 at 0.7697 0.7137 0.1989; neighbours 3 Al at 1.78–1.83 Å
O ×1 at 0.7723 0.2320 0.2893; neighbours 3 Al at 1.77–1.80 Å
Volume 48.5 Å³ per formula unit, formation energy -16.50 eV per formula unit

---

Relaxed crystal structures (±0.7 kcal/mol per atom)

### Al2O3
Space group R-3 (No. 148), 30 atoms in the conventional cell
Cell: a = 4.785 Å, c = 13.351 Å
Al ×3 at 0.0000 0.0000 0.0000; neighbours 6 O at 1.91 Å
Al ×3 at 0.3333 0.6667 0.1667; neighbours 6 O at 1.91 Å
Al ×6 at 0.6667 0.3333 0.0268; neighbours 6 O at 1.82–2.00 Å
O ×18 at 0.6457 0.9669 0.0749; neighbours 4 Al at 1.82–2.00 Å
Volume 44.1 Å³ per formula unit, formation energy -393 kcal/mol
Same arrangement of atoms: Cr2Se3, Cr2S3, Sc2O3

### Al2O3
Space group Pbcn (No. 60), 20 atoms in the conventional cell
Cell: a = 6.991 Å, b = 4.781 Å, c = 4.920 Å
Al ×8 at 0.3906 0.2522 0.0311; neighbours 6 O at 1.84–2.00 Å
O ×8 at 0.6540 0.1071 0.1021; neighbours 4 Al at 1.86–2.00 Å
O ×4 at 0.0000 0.0499 0.2500; neighbours 4 Al at 1.84–1.94 Å
Volume 41.1 Å³ per formula unit, formation energy -391 kcal/mol

### Al2O3
Space group C2/c (No. 15), 80 atoms in the conventional cell
Cell: a = 7.901 Å, b = 7.891 Å, c = 12.242 Å, β = 107.68 °
Al ×4 at 0.5000 0.6241 0.7500; neighbours 4 O at 1.74–1.81 Å
Al ×8 at 0.3349 0.9864 0.6580; neighbours 6 O at 1.81–2.01 Å
Al ×8 at 0.5892 0.2405 0.6598; neighbours 6 O at 1.83–1.96 Å
Al ×8 at 0.3275 0.1354 0.4174; neighbours 4 O at 1.74–1.83 Å
Al ×4 at 0.5000 0.5000 0.5000; neighbours 6 O at 1.88–1.92 Å
O ×8 at 0.5792 0.0017 0.6696; neighbours 4 Al at 1.82–2.01 Å
O ×8 at 0.8268 0.2570 0.6761; neighbours 3 Al at 1.74–1.83 Å
O ×8 at 0.3496 0.2341 0.6748; neighbours 4 Al at 1.83–1.97 Å
O ×8 at 0.4955 0.2619 0.5047; neighbours 3 Al at 1.74–1.88 Å
O ×8 at 0.5910 0.4870 0.6637; neighbours 4 Al at 1.81–1.95 Å
O ×8 at 0.7595 0.9917 0.4959; neighbours 3 Al at 1.75–1.89 Å
Volume 45.4 Å³ per formula unit, formation energy -397 kcal/mol

### Al2O3
Space group P1 (No. 1), 25 atoms in the conventional cell
Cell: a = 2.916 Å, b = 2.917 Å, c = 34.309 Å, α = 89.91 °, β = 89.99 °, γ = 60.03 °
Al ×1 at 0.2969 0.1794 0.7498; neighbours 6 O at 1.77–2.13 Å
Al ×1 at 0.6300 0.5159 0.6427; neighbours 6 O at 1.86–1.96 Å
Al ×1 at 0.2935 0.1643 0.5273; neighbours 6 O at 1.84–2.05 Å
Al ×1 at 0.6257 0.4990 0.4425; neighbours 4 O at 1.74 Å
Al ×1 at 0.2906 0.1674 0.3415; neighbours 6 O at 1.85–2.04 Å
Al ×1 at 0.9560 0.8368 0.2567; neighbours 2 O at 1.76–2.30 Å
Al ×1 at 0.6215 0.5059 0.1672; neighbours 6 O at 1.85–2.04 Å
Al ×1 at 0.2877 0.1748 0.0828; neighbours 4 O at 1.74–1.76 Å
Al ×1 at 0.2973 0.1745 0.9701; neighbours 3 O at 1.77 Å
Al ×1 at 0.6308 0.5108 0.8622; neighbours 6 O at 1.84–2.02 Å
O ×1 at 0.6305 0.5084 0.9540; neighbours 3 Al at 1.77 Å
O ×1 at 0.2977 0.1769 0.8839; neighbours 3 Al at 1.84 Å
O ×1 at 0.9639 0.8448 0.8298; neighbours 1 O at 1.45 Å, 3 Al at 2.02 Å
O ×1 at 0.9636 0.8454 0.7876; neighbours 1 O at 1.45 Å, 3 Al at 2.12 Å
O ×1 at 0.6301 0.5132 0.7340; neighbours 3 Al at 1.77 Å
O ×1 at 0.9631 0.8502 0.6137; neighbours 3 Al at 1.96 Å
O ×1 at 0.2968 0.1810 0.6662; neighbours 3 Al at 1.86 Å
O ×1 at 0.9604 0.8305 0.5487; neighbours 3 Al at 1.84 Å
O ×1 at 0.6264 0.4980 0.4933; neighbours 4 Al at 1.74–2.05 Å
O ×1 at 0.9589 0.8327 0.4300; neighbours 3 Al at 1.74 Å
O ×1 at 0.9568 0.8353 0.3079; neighbours 4 Al at 1.76–2.04 Å
O ×1 at 0.6242 0.5003 0.3639; neighbours 3 Al at 1.85 Å
O ×1 at 0.2881 0.1737 0.1340; neighbours 4 Al at 1.76–2.04 Å
O ×1 at 0.9552 0.8388 0.1897; neighbours 4 Al at 1.85–2.30 Å
O ×1 at 0.9542 0.8416 0.0705; neighbours 3 Al at 1.74 Å
Volume 50.6 Å³ per formula unit, formation energy -320 kcal/mol

### AlO3
Space group P2_1/c (No. 14), 32 atoms in the conventional cell
Cell: a = 5.076 Å, b = 6.196 Å, c = 10.387 Å, β = 94.25 °
Al ×4 at 0.0304 0.2823 0.7518; neighbours 6 O at 1.81–2.03 Å
Al ×4 at 0.5413 0.0958 0.3456; neighbours 6 O at 1.79–2.16 Å
O ×4 at 0.8495 0.2410 0.0711; neighbours 1 O at 1.30 Å, 1 Al at 2.03 Å
O ×4 at 0.6711 0.3890 0.0481; neighbours 1 O at 1.30 Å, 2 Al at 2.05–2.16 Å
O ×4 at 0.2467 0.2939 0.9091; neighbours 2 Al at 1.81–1.90 Å
O ×4 at 0.7271 0.3380 0.3099; neighbours 1 O at 1.44 Å, 2 Al at 1.82–1.85 Å
O ×4 at 0.8315 0.9757 0.2888; neighbours 3 Al at 1.79–1.86 Å
O ×4 at 0.3241 0.4329 0.6879; neighbours 1 O at 1.44 Å, 2 Al at 1.91 Å
Volume 40.7 Å³ per formula unit, formation energy -153 kcal/mol

### Al2O3
Space group P1 (No. 1), 100 atoms in the conventional cell
Cell: a = 9.876 Å, b = 10.116 Å, c = 10.334 Å, α = 97.49 °, β = 91.47 °, γ = 91.55 °
Al: neighbours 4 to 6 O at 1.70–2.24 Å
O: neighbours 2 to 4 Al at 1.70–2.24 Å
Volume 51.1 Å³ per formula unit, formation energy -379 kcal/mol

### Al2O3
Space group P1 (No. 1), 100 atoms in the conventional cell
Cell: a = 10.027 Å, b = 10.330 Å, c = 10.336 Å, α = 92.11 °, β = 93.38 °, γ = 90.23 °
Al: neighbours 4 to 6 O at 1.65–2.23 Å
O: neighbours 2 to 4 Al at 1.65–2.23 Å
Volume 53.4 Å³ per formula unit, formation energy -374 kcal/mol

### Al2O3
Space group P1 (No. 1), 100 atoms in the conventional cell
Cell: a = 9.982 Å, b = 10.206 Å, c = 10.679 Å, α = 87.80 °, β = 89.62 °, γ = 82.38 °
Al: neighbours 4 to 6 O at 1.65–2.23 Å
O: neighbours 2 to 4 Al at 1.65–2.23 Å
Volume 53.9 Å³ per formula unit, formation energy -373 kcal/mol